Relaxed crystal structures (computed, ±0.05 eV/atom)

### PmS
Space group Fm-3m (No. 225), 8 atoms in the conventional cell
Cell: a = 5.630 Å
Pm ×4 at 0.5000 0.0000 0.0000; neighbours 6 S at 2.81 Å
S ×4 at 0.0000 0.0000 0.0000; neighbours 6 Pm at 2.81 Å
Volume 44.6 Å³ per formula unit, formation energy -2.395 eV/atom
Same arrangement of atoms: SiC, SnSe, PrO, US

### MgCr2Ir2O12
Space group P1 (No. 1), 17 atoms in the conventional cell
Cell: a = 4.760 Å, b = 5.031 Å, c = 7.664 Å, α = 89.87 °, β = 87.35 °, γ = 89.78 °
Mg ×1 at 0.0713 0.9228 0.7571; neighbours 6 O at 2.02–2.15 Å
Cr ×1 at 0.0180 0.4988 0.0525; neighbours 5 O at 1.66–1.90 Å
Cr ×1 at 0.4814 0.0043 0.4449; neighbours 5 O at 1.66–1.89 Å
Ir ×1 at 0.9849 0.5035 0.5023; neighbours 6 O at 1.84–2.02 Å
Ir ×1 at 0.5121 0.0038 0.9990; neighbours 6 O at 1.86–1.99 Å
O ×1 at 0.8575 0.5507 0.7311; neighbours 1 Ir at 1.84 Å, 1 Mg at 2.15 Å
O ×1 at 0.8200 0.7893 0.0656; neighbours 1 Cr at 1.74 Å, 1 Ir at 1.90 Å
O ×1 at 0.7868 0.8090 0.4295; neighbours 1 Cr at 1.75 Å, 1 Ir at 1.90 Å
O ×1 at 0.7089 0.3087 0.0654; neighbours 1 Cr at 1.76 Å, 1 Ir at 1.88 Å
O ×1 at 0.6703 0.2935 0.4406; neighbours 1 Cr at 1.71 Å, 1 Ir at 1.91 Å
O ×1 at 0.6568 0.0171 0.7689; neighbours 1 Ir at 1.86 Å, 1 Mg at 2.03 Å
O ×1 at 0.3624 0.9801 0.2449; neighbours 1 Cr at 1.66 Å, 1 Ir at 1.99 Å
O ×1 at 0.3046 0.7129 0.5594; neighbours 1 Cr at 1.89 Å, 1 Ir at 1.92 Å, 1 Mg at 2.12 Å
O ×1 at 0.3014 0.6880 0.9365; neighbours 1 Cr at 1.85 Å, 1 Ir at 1.95 Å, 1 Mg at 2.15 Å
O ×1 at 0.1800 0.1959 0.9400; neighbours 1 Cr at 1.90 Å, 1 Ir at 1.92 Å, 1 Mg at 2.05 Å
O ×1 at 0.1736 0.1757 0.5591; neighbours 1 Cr at 1.88 Å, 1 Ir at 1.93 Å, 1 Mg at 2.02 Å
O ×1 at 0.1349 0.4710 0.2529; neighbours 1 Cr at 1.66 Å, 1 Ir at 2.02 Å
Volume 183.4 Å³ per formula unit, formation energy -1.183 eV/atom

### LiBH4
Space group P-1 (No. 2), 12 atoms in the conventional cell
Cell: a = 4.397 Å, b = 4.624 Å, c = 4.840 Å, α = 93.63 °, β = 90.41 °, γ = 90.10 °
Li ×2 at 0.7508 0.7374 0.5697; neighbours 8 H at 1.92–2.27 Å, 4 B at 2.38–2.55 Å
B ×2 at 0.2491 0.7565 0.3060; neighbours 4 H at 1.21–1.23 Å, 4 Li at 2.38–2.55 Å
H ×2 at 0.7523 0.0503 0.8513; neighbours 1 B at 1.21 Å, 1 Li at 1.92 Å
H ×2 at 0.5282 0.3941 0.7401; neighbours 1 B at 1.22 Å, 2 Li at 1.99–2.08 Å
H ×2 at 0.7508 0.1527 0.4504; neighbours 1 B at 1.23 Å, 3 Li at 2.04–2.27 Å
H ×2 at 0.0238 0.6065 0.2597; neighbours 1 B at 1.22 Å, 2 Li at 1.99–2.09 Å
Volume 49.1 Å³ per formula unit, formation energy -0.359 eV/atom

### CdN
Space group Fm-3m (No. 225), 8 atoms in the conventional cell
Cell: a = 4.701 Å
Cd ×4 at 0.5000 0.0000 0.0000; neighbours 6 N at 2.35 Å
N ×4 at 0.0000 0.0000 0.0000; neighbours 6 Cd at 2.35 Å
Volume 26.0 Å³ per formula unit, formation energy 1.024 eV/atom
Same arrangement of atoms: ZnO, CsH, GeC, InAs